Crystal structures (calculated, machine-learned potential, ±0.05 eV per atom)

### EuZnGe
Space group Imma (No. 74), 12 atoms in the conventional cell
Cell: a = 4.214 Å, b = 8.891 Å, c = 7.549 Å
Eu ×4; neighbours 6 Ge at 3.29–3.41 Å, 6 Zn at 3.31–3.35 Å, 8 Eu at 4.21–4.45 Å
Zn ×4; neighbours 2 Zn at 2.45 Å, 1 Ge at 2.46 Å, 6 Eu at 3.31–3.35 Å
Ge ×4; neighbours 1 Zn at 2.46 Å, 2 Ge at 2.53 Å, 6 Eu at 3.29–3.41 Å
Volume 70.7 Å³ per formula unit, formation energy -1.40 eV per formula unit

### LiMnVP4O14
Space group P1 (No. 1), 42 atoms in the conventional cell
Cell: a = 6.947 Å, b = 7.972 Å, c = 9.493 Å, α = 89.48 °, β = 71.64 °, γ = 87.94 °
Li ×1; neighbours 4 O at 1.95–2.18 Å
Li ×1; neighbours 4 O at 1.95–2.01 Å
Mn ×1; neighbours 6 O at 1.89–2.22 Å
Mn ×1; neighbours 6 O at 1.89–2.24 Å
V ×1; neighbours 6 O at 1.83–2.00 Å
V ×1; neighbours 6 O at 1.82–1.98 Å
P ×1; neighbours 4 O at 1.50–1.59 Å
P ×1; neighbours 4 O at 1.50–1.60 Å
P ×1; neighbours 4 O at 1.47–1.59 Å
P ×1; neighbours 4 O at 1.50–1.58 Å
P ×1; neighbours 4 O at 1.51–1.60 Å
P ×1; neighbours 4 O at 1.51–1.60 Å
P ×1; neighbours 4 O at 1.49–1.60 Å
P ×1; neighbours 4 O at 1.48–1.61 Å
O ×1; neighbours 1 P at 1.52 Å, 1 V at 1.89 Å
O ×1; neighbours 1 P at 1.51 Å, 1 V at 1.88 Å
O ×1; neighbours 1 P at 1.50 Å, 1 Mn at 1.90 Å
O ×1; neighbours 1 P at 1.53 Å, 1 V at 1.97 Å, 1 Li at 2.01 Å
O ×1; neighbours 1 P at 1.54 Å, 1 V at 1.83 Å
O ×1; neighbours 1 P at 1.52 Å, 1 V at 1.91 Å
O ×1; neighbours 2 P at 1.59 Å
O ×1; neighbours 2 P at 1.58–1.60 Å
O ×1; neighbours 1 P at 1.50 Å, 1 Mn at 1.92 Å
O ×1; neighbours 1 P at 1.51 Å, 1 Mn at 1.89 Å
O ×1; neighbours 1 P at 1.50 Å, 1 Li at 1.95 Å, 1 Mn at 2.22 Å
O ×1; neighbours 1 P at 1.51 Å, 1 V at 1.91 Å
O ×1; neighbours 1 P at 1.55 Å, 1 V at 1.82 Å
O ×1; neighbours 1 P at 1.52 Å, 1 V at 1.98 Å, 1 Li at 2.18 Å
O ×1; neighbours 1 P at 1.47 Å, 1 Mn at 2.07 Å
O ×1; neighbours 1 P at 1.51 Å, 1 Mn at 1.91 Å
O ×1; neighbours 1 P at 1.51 Å, 1 Li at 1.99 Å, 1 Mn at 2.00 Å
O ×1; neighbours 1 P at 1.52 Å, 1 V at 1.88 Å
O ×1; neighbours 1 P at 1.53 Å, 1 V at 1.96 Å, 1 Li at 1.97 Å
O ×1; neighbours 1 P at 1.53 Å, 1 V at 1.92 Å
O ×1; neighbours 2 P at 1.60 Å
O ×1; neighbours 2 P at 1.60 Å
O ×1; neighbours 1 P at 1.52 Å, 1 Mn at 1.92 Å
O ×1; neighbours 1 P at 1.51 Å, 1 Li at 1.95 Å, 1 Mn at 1.97 Å
O ×1; neighbours 1 P at 1.48 Å, 1 Mn at 2.08 Å
O ×1; neighbours 1 P at 1.52 Å, 1 Li at 1.95 Å, 1 V at 2.00 Å
O ×1; neighbours 1 P at 1.49 Å, 1 Li at 1.96 Å, 1 Mn at 2.24 Å
O ×1; neighbours 1 P at 1.51 Å, 1 Mn at 1.89 Å
Volume 249.3 Å³ per formula unit, formation energy -51.64 eV per formula unit

---

Crystal structures (±3 kJ/mol per atom)

Li2CoMn3O8
Space group C2/m (No. 12), 28 atoms in the conventional cell
Cell: a = 9.849 Å, b = 5.678 Å, c = 5.674 Å, β = 123.01 °
Li ×4 at 0.6170 0.5000 0.3686
Mn ×4 at 0.7500 0.2500 0.0000
Mn ×2 at 0.5000 0.0000 0.5000
Co ×2 at 0.0000 0.5000 0.0000
O ×4 at 0.7444 0.5000 0.2140
O ×4 at 0.7667 0.5000 0.7896
O ×8 at 0.9801 0.7261 0.2308
Volume 133.1 Å³ per formula unit, formation energy -2662 kJ/mol

Hg2Se2O7
Space group P2_1/c (No. 14), 44 atoms in the conventional cell
Cell: a = 4.690 Å, b = 11.027 Å, c = 12.937 Å, β = 91.05 °
Hg ×4 at 0.7560 0.5297 0.3784
Hg ×4 at 0.2244 0.3666 0.1947
Se ×4 at 0.7940 0.2889 0.5164
Se ×4 at 0.6752 0.5595 0.1209
O ×4 at 0.7178 0.4251 0.5704
O ×4 at 0.1357 0.2747 0.5644
O ×4 at 0.8551 0.3381 0.3928
O ×4 at 0.6813 0.6425 0.2342
O ×4 at 0.3244 0.5335 0.0991
O ×4 at 0.7515 0.4224 0.1773
O ×4 at 0.3395 0.3110 0.3530
Volume 167.2 Å³ per formula unit, formation energy -459 kJ/mol

Ca2Ti3O8
Space group P6_3mc (No. 186), 26 atoms in the conventional cell
Cell: a = 6.022 Å, c = 10.444 Å
Ca ×2 at 0.3333 0.6667 0.5237
Ca ×2 at 0.3333 0.6667 0.9300
Ti ×6 at 0.8370 0.1630 0.7455
O ×6 at 0.1558 0.3115 0.6551
O ×6 at 0.4771 0.9542 0.3495
O ×2 at 0.0000 0.0000 0.8446
O ×2 at 0.6667 0.3333 0.6448
Volume 164.0 Å³ per formula unit, formation energy -4131 kJ/mol
Same arrangement of atoms: Ca2Cr3O8, Ca2Co3O8, Mg2Co3O8, Ca2Ni3O8